Crystal structures (computed, ±3 kJ/mol per atom)

### LiBiP2O7
Space group P2_1/c (No. 14), 44 atoms in the conventional cell
Cell: a = 8.570 Å, b = 5.837 Å, c = 13.368 Å, β = 117.71 °
Li ×4; neighbours 4 O at 1.82–2.09 Å
Bi ×4; neighbours 7 O at 2.18–2.92 Å
P ×4; neighbours 4 O at 1.46–1.62 Å
P ×4; neighbours 4 O at 1.50–1.60 Å
O ×4; neighbours 1 P at 1.56 Å, 1 Bi at 2.20 Å
O ×4; neighbours 1 P at 1.56 Å, 1 Li at 2.07 Å, 2 Bi at 2.35–2.77 Å
O ×4; neighbours 1 P at 1.54 Å, 1 Li at 2.04 Å, 2 Bi at 2.34–2.92 Å
O ×4; neighbours 1 P at 1.50 Å, 1 Li at 2.09 Å, 1 Bi at 2.59 Å
O ×4; neighbours 2 P at 1.60–1.62 Å
O ×4; neighbours 1 P at 1.53 Å, 1 Bi at 2.18 Å
O ×4; neighbours 1 P at 1.46 Å, 1 Li at 1.82 Å
Volume 148.0 Å³ per formula unit, formation energy -2387 kJ/mol

---

### LiBiP4O12
Space group P2_1 (No. 4), 72 atoms in the conventional cell
Cell: a = 7.061 Å, b = 9.701 Å, c = 13.289 Å, β = 91.81 °
Li ×2; neighbours 5 O at 1.97–2.22 Å
Li ×2; neighbours 4 O at 1.89–2.02 Å
Bi ×2; neighbours 7 O at 2.21–2.76 Å
Bi ×2; neighbours 6 O at 2.16–2.72 Å
P ×2; neighbours 4 O at 1.48–1.59 Å
P ×2; neighbours 4 O at 1.47–1.59 Å
P ×2; neighbours 4 O at 1.46–1.60 Å
P ×2; neighbours 4 O at 1.48–1.58 Å
P ×2; neighbours 4 O at 1.49–1.58 Å
P ×2; neighbours 4 O at 1.48–1.58 Å
P ×2; neighbours 4 O at 1.47–1.58 Å
P ×2; neighbours 4 O at 1.46–1.60 Å
O ×2; neighbours 1 P at 1.48 Å, 1 Bi at 2.37 Å
O ×2; neighbours 1 P at 1.47 Å, 1 Li at 1.99 Å, 1 Bi at 2.72 Å
O ×2; neighbours 1 P at 1.51 Å, 1 Li at 1.97 Å, 1 Bi at 2.32 Å
O ×2; neighbours 1 P at 1.50 Å, 1 Li at 2.11 Å, 1 Bi at 2.42 Å
O ×2; neighbours 1 P at 1.50 Å, 1 Bi at 2.29 Å
O ×2; neighbours 1 P at 1.50 Å, 1 Bi at 2.21 Å
O ×2; neighbours 1 P at 1.48 Å, 1 Li at 1.94 Å, 1 Bi at 2.76 Å
O ×2; neighbours 1 P at 1.46 Å, 1 Li at 1.97 Å
O ×2; neighbours 2 P at 1.57–1.60 Å
O ×2; neighbours 2 P at 1.58 Å
O ×2; neighbours 2 P at 1.58 Å
O ×2; neighbours 2 P at 1.58 Å
O ×2; neighbours 1 P at 1.49 Å, 1 Bi at 2.38 Å
O ×2; neighbours 1 P at 1.50 Å, 1 Bi at 2.25 Å
O ×2; neighbours 1 P at 1.51 Å, 1 Bi at 2.16 Å, 1 Li at 2.22 Å
O ×2; neighbours 1 P at 1.51 Å, 1 Li at 2.02 Å, 1 Bi at 2.36 Å
O ×2; neighbours 1 P at 1.49 Å, 1 Bi at 2.36 Å
O ×2; neighbours 1 P at 1.48 Å, 1 Bi at 2.48 Å
O ×2; neighbours 1 P at 1.47 Å, 1 Li at 1.89 Å
O ×2; neighbours 1 P at 1.46 Å, 1 Li at 2.00 Å
O ×2; neighbours 2 P at 1.58–1.60 Å
O ×2; neighbours 2 P at 1.57 Å
O ×2; neighbours 2 P at 1.57 Å
O ×2; neighbours 2 P at 1.58 Å
Volume 227.4 Å³ per formula unit, formation energy -4003 kJ/mol

---

Crystal structures (±0.03 eV per atom)

LiBiP2O7
Space group P2_1/c (No. 14), 44 atoms in the conventional cell
Cell: a = 5.145 Å, b = 8.202 Å, c = 13.193 Å, β = 112.85 °
Li ×4 at 0.4482 0.3615 0.1024; neighbours 5 O at 2.00–2.17 Å
Bi ×4 at 0.9133 0.6949 0.2199; neighbours 8 O at 2.19–2.84 Å
P ×4 at 0.1938 0.7065 0.0175; neighbours 4 O at 1.51–1.62 Å
P ×4 at 0.6041 0.0274 0.8414; neighbours 4 O at 1.50–1.58 Å
O ×4 at 0.2864 0.4348 0.2992; neighbours 1 P at 1.54 Å, 2 Bi at 2.19–2.79 Å
O ×4 at 0.0718 0.1731 0.4617; neighbours 1 P at 1.52 Å, 1 Li at 2.12 Å, 1 Bi at 2.43 Å
O ×4 at 0.2597 0.6118 0.7278; neighbours 1 P at 1.52 Å, 1 Li at 2.17 Å, 2 Bi at 2.36–2.84 Å
O ×4 at 0.4486 0.6174 0.1006; neighbours 1 P at 1.53 Å, 1 Li at 2.10 Å, 1 Bi at 2.38 Å
O ×4 at 0.6536 0.6527 0.3439; neighbours 1 P at 1.50 Å, 1 Li at 2.00 Å, 1 Bi at 2.51 Å
O ×4 at 0.1712 0.6814 0.9013; neighbours 1 P at 1.51 Å, 1 Li at 2.01 Å, 1 Bi at 2.46 Å
O ×4 at 0.7382 0.3998 0.4619; neighbours 2 P at 1.58–1.62 Å
Volume 128.3 Å³ per formula unit, formation energy -25.46 eV per formula unit

---

LiBiP2O7
Space group P2_1/c (No. 14), 44 atoms in the conventional cell
Cell: a = 5.056 Å, b = 8.732 Å, c = 14.017 Å, β = 108.98 °
Li ×4 at 0.4092 0.2591 0.1708; neighbours 4 O at 2.04–2.13 Å
Bi ×4 at 0.1246 0.1298 0.8784; neighbours 6 O at 2.17–2.59 Å
P ×4 at 0.7850 0.2768 0.5346; neighbours 4 O at 1.51–1.60 Å
P ×4 at 0.0806 0.5275 0.8327; neighbours 4 O at 1.51–1.60 Å
O ×4 at 0.2301 0.4533 0.2179; neighbours 1 P at 1.51 Å, 1 Li at 2.13 Å, 1 Bi at 2.58 Å
O ×4 at 0.7772 0.1244 0.7291; neighbours 1 P at 1.54 Å, 1 Li at 2.04 Å, 1 Bi at 2.25 Å
O ×4 at 0.4883 0.6799 0.4507; neighbours 1 P at 1.51 Å, 1 Li at 2.05 Å, 1 Bi at 2.59 Å
O ×4 at 0.9639 0.8593 0.8945; neighbours 1 P at 1.52 Å, 1 Li at 2.08 Å, 1 Bi at 2.53 Å
O ×4 at 0.8063 0.8664 0.6534; neighbours 1 P at 1.51 Å, 1 Bi at 2.17 Å
O ×4 at 0.8306 0.0968 0.5560; neighbours 2 P at 1.60 Å
O ×4 at 0.2320 0.7961 0.0760; neighbours 1 P at 1.53 Å, 1 Bi at 2.20 Å
Volume 146.3 Å³ per formula unit, formation energy -24.69 eV per formula unit